Polymorphs of Y2Ni7 (calculated, machine-learned potential, ±6 kJ/mol)

a) R-3m, 126.2 Å³ per formula unit, energy above the lowest 0.0 kJ/mol
   Y: 18 Ni at 2.85–3.26 Å, 2 Y at 3.48–3.64 Å
   Y: 12 Ni at 2.81–3.11 Å, 4 Y at 3.18–3.48 Å
   Ni: 9 Ni at 2.42–2.84 Å, 3 Y at 2.85 Å
   Ni: 9 Ni at 2.43–2.84 Å, 3 Y at 2.85 Å
   Ni: 7 Ni at 2.42–2.50 Å, 5 Y at 2.81–3.26 Å
   Ni: 8 Ni at 2.44–2.46 Å, 4 Y at 3.06 Å
   Ni: 6 Ni at 2.50 Å, 6 Y at 2.93 Å

b) P6_3/mmc, 126.2 Å³ per formula unit, energy above the lowest 0.3 kJ/mol
   Y: 12 Ni at 2.81–3.11 Å, 4 Y at 3.18–3.48 Å
   Y: 18 Ni at 2.85–3.26 Å, 2 Y at 3.48–3.64 Å
   Ni: 6 Ni at 2.50 Å, 6 Y at 2.93 Å
   Ni: 8 Ni at 2.44–2.46 Å, 4 Y at 3.06 Å
   Ni: 7 Ni at 2.42–2.50 Å, 5 Y at 2.81–3.26 Å
   Ni: 9 Ni at 2.43–2.84 Å, 3 Y at 2.85 Å
   Ni: 9 Ni at 2.42–2.84 Å, 3 Y at 2.85 Å

---

Polymorphs of Y2OsCu (±7 meV/atom)

1) P4/mmm, 79.8 Å³ per formula unit, relative energy 41 meV/atom; a = 4.833 Å, c = 3.418 Å
   Y (0.000, 0.500, 0.500): 4 Os at 2.96 Å, 4 Cu at 2.96 Å, 6 Y at 3.42 Å
   Cu (0.000, 0.000, 0.000): 8 Y at 2.96 Å, 4 Os at 3.42 Å
   Os (0.500, 0.500, 0.000): 8 Y at 2.96 Å, 4 Cu at 3.42 Å, 2 Os at 3.42 Å

2) Fm-3m, 79.6 Å³ per formula unit, relative energy 0 meV/atom; a = 6.830 Å
   Y (0.250, 0.250, 0.750): 4 Os at 2.96 Å, 4 Cu at 2.96 Å, 6 Y at 3.41 Å
   Cu (0.500, 0.500, 0.000): 8 Y at 2.96 Å, 6 Os at 3.41 Å
   Os (0.500, 0.500, 0.500): 8 Y at 2.96 Å, 6 Cu at 3.41 Å

---

Polymorphs of Y2Rh3Ge5 (±1.5 kcal/mol)

1) C2/c, 173.2 Å³ per formula unit, relative energy 0.1 kcal/mol; a = 11.280 Å, b = 12.012 Å, c = 5.820 Å, β = 118.5 °
   Y (0.231, 0.638, 0.235): 10 Ge at 2.98–3.33 Å, 7 Rh at 3.14–3.61 Å, 4 Y at 3.96–4.41 Å
   Ge (0.669, 0.404, 0.169): 3 Rh at 2.38–2.53 Å, 2 Ge at 2.64 Å, 4 Y at 2.98–3.26 Å
   Ge (0.000, 0.209, 0.250): 3 Rh at 2.40–2.49 Å, 2 Ge at 2.64 Å, 4 Y at 3.11–3.33 Å
   Ge (0.000, 0.511, 0.250): 4 Rh at 2.44–2.47 Å, 4 Y at 3.05–3.31 Å
   Ge (0.000, 0.778, 0.250): 3 Rh at 2.51–2.69 Å, 2 Ge at 2.65 Å, 4 Y at 3.13–3.25 Å
   Rh (0.902, 0.358, 0.377): 5 Ge at 2.38–2.51 Å, 5 Y at 3.14–3.61 Å, 1 Rh at 3.19 Å
   Rh (0.000, 0.002, 0.250): 6 Ge at 2.47–2.69 Å, 2 Rh at 2.91 Å, 4 Y at 3.41–3.51 Å
2) Ibam, 173.6 Å³ per formula unit, relative energy 0.0 kcal/mol; a = 9.995 Å, b = 11.802 Å, c = 5.889 Å
   Y (0.770, 0.364, 0.000): 10 Ge at 2.94–3.23 Å, 7 Rh at 3.10–3.50 Å, 4 Y at 4.02–4.35 Å
   Ge (0.336, 0.597, 0.500): 3 Rh at 2.36–2.49 Å, 2 Ge at 2.64 Å, 4 Y at 2.94–3.23 Å
   Ge (0.000, 0.780, 0.250): 3 Rh at 2.44–2.60 Å, 2 Ge at 2.64 Å, 4 Y at 3.22–3.23 Å
   Ge (0.000, 0.500, 0.250): 4 Rh at 2.47 Å, 4 Y at 3.16 Å
   Rh (0.106, 0.642, 0.500): 5 Ge at 2.36–2.47 Å, 5 Y at 3.10–3.50 Å
   Rh (0.500, 0.500, 0.750): 6 Ge at 2.49–2.60 Å, 2 Rh at 2.94 Å, 4 Y at 3.47 Å

---

Polymorphs of Y2RuIr (±7 meV/atom)

A) Fm-3m, 77.5 Å³ per formula unit, relative energy 0 meV/atom; a = 6.769 Å
   Y (0.750, 0.250, 0.750): 4 Ru at 2.93 Å, 4 Ir at 2.93 Å, 6 Y at 3.38 Å
   Ir (0.500, 0.000, 0.000): 8 Y at 2.93 Å, 6 Ru at 3.38 Å
   Ru (0.000, 0.500, 0.500): 8 Y at 2.93 Å, 6 Ir at 3.38 Å

B) Amm2, 88.3 Å³ per formula unit, relative energy 175 meV/atom; a = 4.176 Å, b = 4.134 Å, c = 10.228 Å
   Y (0.500, 0.000, 0.272): 3 Ir at 2.94–3.00 Å, 4 Ru at 3.06 Å, 10 Y at 3.63–4.18 Å
   Y (0.000, 0.500, 0.480): 3 Ru at 2.97–2.98 Å, 4 Ir at 3.05 Å, 10 Y at 3.63–4.18 Å
   Ir (0.500, 0.000, 0.559): 2 Ru at 2.47 Å, 7 Y at 2.94–3.05 Å
   Ru (0.000, 0.500, 0.188): 2 Ir at 2.47 Å, 7 Y at 2.97–3.06 Å

---

Polymorphs of Y2Sb2O7

A) P3_1, 145.8 Å³ per formula unit, energy above the lowest 0 meV/atom; a = 7.418 Å, c = 18.357 Å
   Y: 7 to 8 O at 2.17–3.10 Å
   Sb: 3 to 6 O at 1.92–2.39 Å
   O: 0 to 2 Sb at 1.92–2.39 Å, 1 to 3 Y at 2.17–3.10 Å
B) Ima2, 144.9 Å³ per formula unit, energy above the lowest 20 meV/atom; a = 7.458 Å, b = 10.504 Å, c = 7.396 Å
   Y: 7 to 8 O at 2.19–2.91 Å
   Sb: 5 to 6 O at 1.97–2.42 Å
   O: 1 to 4 Y at 2.19–2.91 Å, 0 to 2 Sb at 1.97–2.42 Å

---

Polymorphs of Y2SeO2

1) I4/mmm, 86.3 Å³ per formula unit, energy above the lowest 59 meV/atom
   Y: 4 O at 2.20 Å, 4 Se at 3.27 Å
   Se: 8 Y at 3.27 Å
   O: 4 Y at 2.20 Å

2) P-3m1, 85.0 Å³ per formula unit, energy above the lowest 0 meV/atom
   Y: 4 O at 2.27 Å, 3 Se at 2.95 Å
   Se: 6 Y at 2.95 Å
   O: 4 Y at 2.27 Å